Relaxed crystal structures (computed, ±0.05 eV per atom)

### Gd3In
Space group Pm-3m (No. 221), 4 atoms in the conventional cell
Cell: a = 4.838 Å
Gd ×3 at 0.0000 0.5000 0.0000
In ×1 at 0.5000 0.5000 0.5000
Volume 113.2 Å³ per formula unit, formation energy -1.47 eV per formula unit

### Li2VO2F
Space group P1 (No. 1), 30 atoms in the conventional cell
Cell: a = 2.918 Å, b = 7.204 Å, c = 12.746 Å, α = 89.89 °, β = 83.51 °, γ = 89.98 °
Li ×1 at 0.4746 0.1369 0.0540
Li ×1 at 0.0724 0.1548 0.8576
Li ×1 at 0.2682 0.1328 0.4606
Li ×1 at 0.3187 0.8647 0.3598
Li ×1 at 0.1359 0.8404 0.7302
Li ×1 at 0.6701 0.1551 0.6600
Li ×1 at 0.8504 0.1381 0.2865
Li ×1 at 0.9368 0.8564 0.1431
Li ×1 at 0.5389 0.8402 0.9260
Li ×1 at 0.7363 0.8599 0.5272
V ×1 at 0.0057 0.5036 0.9948
V ×1 at 0.1987 0.4996 0.6031
V ×1 at 0.4173 0.5177 0.2078
V ×1 at 0.6017 0.4987 0.8000
V ×1 at 0.7945 0.5005 0.4035
O ×1 at 0.4685 0.6424 0.0672
O ×1 at 0.2650 0.6465 0.4690
O ×1 at 0.0687 0.6576 0.8660
O ×1 at 0.1325 0.3437 0.7373
O ×1 at 0.3276 0.3560 0.3291
O ×1 at 0.6653 0.6534 0.6704
O ×1 at 0.8680 0.6594 0.2650
O ×1 at 0.7310 0.3523 0.5384
O ×1 at 0.5354 0.3432 0.9362
O ×1 at 0.7960 0.0011 0.4054
F ×1 at 0.0048 0.9983 0.9957
F ×1 at 0.1941 0.9994 0.6117
F ×1 at 0.4149 0.0127 0.1847
F ×1 at 0.9516 0.3430 0.1342
F ×1 at 0.5995 0.9997 0.8032
Volume 53.2 Å³ per formula unit, formation energy -15.90 eV per formula unit

### ZnWP4O12
Space group C2/c (No. 15), 72 atoms in the conventional cell
Cell: a = 12.301 Å, b = 9.033 Å, c = 9.810 Å, β = 119.06 °
Zn ×4 at 0.0000 0.0002 0.2500
P ×8 at 0.8122 0.5009 0.2995
P ×8 at 0.4957 0.2068 0.5297
W ×4 at 0.7500 0.7500 0.0000
O ×8 at 0.9265 0.4016 0.3237
O ×8 at 0.3684 0.1190 0.4362
O ×8 at 0.7602 0.5755 0.1467
O ×8 at 0.2220 0.9086 0.3244
O ×8 at 0.5618 0.2064 0.4356
O ×8 at 0.4678 0.3451 0.5841
Volume 238.2 Å³ per formula unit, formation energy -36.86 eV per formula unit

### Na2MnH4Se2O10
Space group P2_1/c (No. 14), 38 atoms in the conventional cell
Cell: a = 5.842 Å, b = 13.209 Å, c = 5.676 Å, β = 105.92 °
Na ×4 at 0.5722 0.3767 0.2342
Mn ×2 at 0.0000 0.5000 0.0000
H ×4 at 0.9012 0.2954 0.0011
H ×4 at 0.6950 0.3461 0.8081
Se ×4 at 0.2273 0.3817 0.5675
O ×4 at 0.9678 0.3280 0.5038
O ×4 at 0.2774 0.4457 0.8262
O ×4 at 0.2408 0.4615 0.3484
O ×4 at 0.4430 0.3009 0.5841
O ×4 at 0.8113 0.3590 0.9660
Volume 210.6 Å³ per formula unit, formation energy -26.42 eV per formula unit

### Cs2ThAs2O8
Space group I4_1/amd (No. 141), 52 atoms in the conventional cell, origin choice 2
Cell: a = 7.312 Å, c = 18.421 Å
Cs ×8 at 0.2500 0.7500 0.2500
Th ×4 at 0.5000 0.7500 0.8750
As ×8 at 0.0000 0.2500 0.1991
O ×16 at 0.1837 0.2500 0.1444
O ×16 at 0.0000 0.0726 0.2571
Volume 246.2 Å³ per formula unit, formation energy -31.37 eV per formula unit

### Mn2TiV3P6O24
Space group P1 (No. 1), 36 atoms in the conventional cell
Cell: a = 8.478 Å, b = 8.496 Å, c = 8.507 Å, α = 90.32 °, β = 119.81 °, γ = 119.75 °
Ti ×1 at 0.2914 0.1457 0.8538
Mn ×1 at 0.9985 0.9992 0.0012
Mn ×1 at 0.9999 0.5000 0.5000
V ×1 at 0.2825 0.6402 0.3577
V ×1 at 0.7083 0.8545 0.1455
V ×1 at 0.7178 0.3596 0.6423
P ×1 at 0.7934 0.2487 0.0416
P ×1 at 0.2080 0.9589 0.4545
P ×1 at 0.5027 0.5443 0.7512
P ×1 at 0.4985 0.4582 0.2495
P ×1 at 0.7897 0.0395 0.5427
P ×1 at 0.2085 0.7508 0.9596
O ×1 at 0.4203 0.1191 0.4865
O ×1 at 0.6289 0.5108 0.6948
O ×1 at 0.8141 0.3032 0.8823
O ×1 at 0.8238 0.0837 0.0664
O ×1 at 0.5651 0.1827 0.9945
O ×1 at 0.9642 0.4124 0.2349
O ×1 at 0.0164 0.9322 0.2602
O ×1 at 0.1796 0.7657 0.4476
O ×1 at 0.6115 0.6178 0.1815
O ×1 at 0.3163 0.5509 0.5885
O ×1 at 0.3242 0.2625 0.0849
O ×1 at 0.8130 0.9956 0.3825
O ×1 at 0.1903 0.0065 0.6178
O ×1 at 0.6741 0.7386 0.9167
O ×1 at 0.6842 0.4500 0.4121
O ×1 at 0.3902 0.3820 0.8176
O ×1 at 0.8192 0.2336 0.5514
O ×1 at 0.9787 0.0647 0.7385
O ×1 at 0.0372 0.5876 0.7655
O ×1 at 0.4364 0.8189 0.0038
O ×1 at 0.1760 0.9150 0.9363
O ×1 at 0.1864 0.6939 0.1175
O ×1 at 0.3748 0.4923 0.3088
O ×1 at 0.5760 0.8808 0.5096
Volume 434.9 Å³ per formula unit, formation energy -93.85 eV per formula unit

### NdPdBi
Space group F-43m (No. 216), 12 atoms in the conventional cell
Cell: a = 6.720 Å
Nd ×4 at 0.0000 0.0000 0.5000
Bi ×4 at 0.0000 0.0000 0.0000
Pd ×4 at 0.2500 0.7500 0.7500
Volume 75.9 Å³ per formula unit, formation energy -3.30 eV per formula unit

### Pb2YbTaO6
Space group Fm-3m (No. 225), 40 atoms in the conventional cell
Cell: a = 8.270 Å
Yb ×4 at 0.5000 0.5000 0.5000
Ta ×4 at 0.5000 0.5000 0.0000
Pb ×8 at 0.2500 0.7500 0.2500
O ×24 at 0.2615 0.0000 0.5000
Volume 141.4 Å³ per formula unit, formation energy -24.25 eV per formula unit